Crystal structures (computed, ±3 kJ/mol per atom)

Li3VB4O9
Space group P2_1/m (No. 11), 34 atoms in the conventional cell
Cell: a = 5.580 Å, b = 8.613 Å, c = 6.666 Å, β = 102.55 °
Li ×4 at 0.2811 0.4374 0.3354; neighbours 5 O at 1.95–2.44 Å
Li ×2 at 0.0700 0.7500 0.0371; neighbours 4 O at 1.87–2.04 Å
V ×2 at 0.2191 0.7500 0.6121; neighbours 4 O at 1.86–1.91 Å
B ×2 at 0.4700 0.7500 0.2674; neighbours 4 O at 1.44–1.52 Å
B ×2 at 0.3811 0.2500 0.0415; neighbours 4 O at 1.43–1.50 Å
B ×4 at 0.2271 0.4516 0.7811; neighbours 3 O at 1.37–1.39 Å
O ×4 at 0.3786 0.3932 0.6584; neighbours 2 B at 1.39–1.52 Å, 2 Li at 2.14–2.39 Å
O ×2 at 0.4073 0.7500 0.0461; neighbours 2 B at 1.43 Å, 1 Li at 1.87 Å
O ×2 at 0.4385 0.2500 0.2620; neighbours 1 B at 1.44 Å, 1 V at 1.91 Å, 2 Li at 1.95 Å
O ×4 at 0.2218 0.3875 0.9675; neighbours 2 B at 1.37–1.50 Å, 2 Li at 2.01–2.44 Å
O ×2 at 0.2448 0.7500 0.3390; neighbours 1 B at 1.44 Å, 1 V at 1.86 Å, 1 Li at 2.04 Å
O ×4 at 0.0774 0.9255 0.7103; neighbours 1 B at 1.37 Å, 1 V at 1.89 Å, 1 Li at 1.96 Å
Volume 156.4 Å³ per formula unit, formation energy -4279 kJ/mol

Li3V3B2O10
Space group P1 (No. 1), 36 atoms in the conventional cell
Cell: a = 2.949 Å, b = 9.103 Å, c = 12.055 Å, α = 89.83 °, β = 89.88 °, γ = 89.34 °
Li ×1 at 0.0021 0.0114 0.9979; neighbours 6 O at 2.02–2.19 Å
Li ×1 at 0.4894 0.9755 0.5107; neighbours 6 O at 1.86–2.37 Å
Li ×1 at 0.0111 0.5145 0.5117; neighbours 6 O at 1.93–2.26 Å
Li ×1 at 0.4982 0.4990 0.9993; neighbours 6 O at 2.03–2.13 Å
Li ×1 at 0.4956 0.7282 0.4034; neighbours 6 O at 1.86–2.42 Å
Li ×1 at 0.0026 0.9875 0.7098; neighbours 6 O at 1.96–2.22 Å
V ×1 at 0.9949 0.9916 0.2919; neighbours 6 O at 1.68–2.03 Å
V ×1 at 0.4970 0.2390 0.1096; neighbours 6 O at 1.97–2.15 Å
V ×1 at 0.5512 0.2486 0.6114; neighbours 6 O at 1.72–2.07 Å
V ×1 at 0.0037 0.4998 0.7852; neighbours 6 O at 1.91–2.06 Å
V ×1 at 0.9914 0.5086 0.2212; neighbours 6 O at 1.63–2.07 Å
V ×1 at 0.4539 0.7666 0.8848; neighbours 6 O at 1.70–2.11 Å
B ×1 at 0.5007 0.2259 0.8575; neighbours 3 O at 1.36–1.42 Å
B ×1 at 0.4952 0.2765 0.3638; neighbours 3 O at 1.33–1.43 Å
B ×1 at 0.5062 0.7294 0.6341; neighbours 3 O at 1.33–1.51 Å
B ×1 at 0.4999 0.7793 0.1347; neighbours 3 O at 1.33–1.41 Å
O ×1 at 0.0002 0.1070 0.1541; neighbours 3 V at 1.96 Å, 1 Li at 2.08 Å
O ×1 at 0.9798 0.1311 0.5701; neighbours 2 V at 1.72–2.07 Å, 3 Li at 2.13–2.17 Å
O ×1 at 0.4914 0.1247 0.3487; neighbours 1 B at 1.39 Å, 2 V at 2.03 Å, 1 Li at 2.37 Å
O ×1 at 0.4989 0.1570 0.7575; neighbours 1 B at 1.36 Å, 1 V at 1.95 Å, 2 Li at 2.21 Å
O ×1 at 0.4997 0.1533 0.9560; neighbours 1 B at 1.36 Å, 1 V at 2.01 Å, 2 Li at 2.02 Å
O ×1 at 0.5020 0.3441 0.4610; neighbours 1 B at 1.33 Å, 1 V at 2.01 Å, 2 Li at 2.20–2.26 Å
O ×1 at 0.4950 0.3592 0.2632; neighbours 1 B at 1.43 Å, 3 V at 2.07–2.15 Å
O ×1 at 0.5003 0.3818 0.8568; neighbours 1 B at 1.42 Å, 2 V at 2.00–2.03 Å, 1 Li at 2.03 Å
O ×1 at 0.9941 0.3825 0.0832; neighbours 3 V at 1.99–2.02 Å, 2 Li at 2.06–2.09 Å
O ×1 at 0.0153 0.3847 0.6533; neighbours 3 V at 1.91–2.06 Å, 1 Li at 2.07 Å
O ×1 at 0.9937 0.5945 0.3399; neighbours 1 V at 1.63 Å, 3 Li at 2.05–2.19 Å
O ×1 at 0.9983 0.6221 0.9216; neighbours 3 V at 1.94–2.11 Å, 2 Li at 2.07–2.08 Å
O ×1 at 0.4883 0.6253 0.1473; neighbours 1 B at 1.41 Å, 2 V at 2.02 Å, 1 Li at 2.13 Å
O ×1 at 0.5033 0.6466 0.7425; neighbours 1 B at 1.51 Å, 3 V at 2.04–2.06 Å
O ×1 at 0.5040 0.6451 0.5444; neighbours 1 B at 1.33 Å, 3 Li at 1.86–1.94 Å
O ×1 at 0.5160 0.8433 0.0351; neighbours 1 B at 1.33 Å, 1 V at 1.95 Å, 2 Li at 2.15–2.19 Å
O ×1 at 0.5008 0.8638 0.2303; neighbours 1 B at 1.39 Å, 2 V at 2.02 Å, 1 Li at 2.42 Å
O ×1 at 0.5086 0.8747 0.6447; neighbours 1 B at 1.33 Å, 3 Li at 1.86–1.97 Å
O ×1 at 0.9989 0.8956 0.4108; neighbours 1 V at 1.68 Å, 4 Li at 2.03–2.14 Å
O ×1 at 0.0183 0.8822 0.8526; neighbours 2 V at 1.70–2.02 Å, 2 Li at 1.97–2.11 Å
Volume 161.8 Å³ per formula unit, formation energy -4425 kJ/mol

Li3VB2O6
Space group P2_1/c (No. 14), 48 atoms in the conventional cell
Cell: a = 8.079 Å, b = 6.316 Å, c = 9.419 Å, β = 116.31 °
Li ×4 at 0.5826 0.2543 0.9841; neighbours 4 O at 1.86–2.03 Å
Li ×4 at 0.7271 0.9491 0.1714; neighbours 4 O at 1.91–1.99 Å
Li ×4 at 0.8345 0.7172 0.0290; neighbours 4 O at 1.82–2.04 Å
V ×4 at 0.8169 0.4588 0.3173; neighbours 7 O at 2.03–2.24 Å
B ×4 at 0.4597 0.3473 0.6896; neighbours 3 O at 1.36–1.39 Å
B ×4 at 0.0699 0.8286 0.3782; neighbours 3 O at 1.36 Å
O ×4 at 0.3681 0.7899 0.7869; neighbours 1 B at 1.36 Å, 2 Li at 1.93–2.03 Å, 1 V at 2.09 Å
O ×4 at 0.3760 0.3025 0.7855; neighbours 1 B at 1.38 Å, 2 Li at 1.90–1.92 Å, 1 V at 2.07 Å
O ×4 at 0.3427 0.4657 0.5590; neighbours 1 B at 1.39 Å, 3 Li at 1.99–2.04 Å, 1 V at 2.14 Å
O ×4 at 0.0149 0.6941 0.4637; neighbours 1 B at 1.37 Å, 1 Li at 1.90 Å, 2 V at 2.13–2.17 Å
O ×4 at 0.7743 0.4486 0.0659; neighbours 1 B at 1.36 Å, 2 Li at 1.84–1.86 Å, 1 V at 2.24 Å
O ×4 at 0.9681 0.8479 0.2183; neighbours 1 B at 1.36 Å, 2 Li at 1.82–1.91 Å, 1 V at 2.03 Å
Volume 107.7 Å³ per formula unit, formation energy -2953 kJ/mol

Li4VB2O6
Space group Pnnm (No. 58), 26 atoms in the conventional cell
Cell: a = 7.747 Å, b = 9.125 Å, c = 3.287 Å
Li ×4 at 0.3261 0.5520 0.5000; neighbours 5 O at 1.90–2.20 Å
Li ×4 at 0.4867 0.6994 0.0000; neighbours 4 O at 1.86–1.97 Å
V ×2 at 0.0000 0.5000 0.0000; neighbours 6 O at 2.18–2.28 Å
B ×4 at 0.7265 0.7038 0.5000; neighbours 3 O at 1.35–1.40 Å
O ×4 at 0.8760 0.6172 0.5000; neighbours 1 B at 1.40 Å, 2 Li at 1.88–2.20 Å, 2 V at 2.18 Å
O ×4 at 0.2399 0.6451 0.0000; neighbours 1 B at 1.38 Å, 3 Li at 1.97 Å, 1 V at 2.28 Å
O ×4 at 0.5706 0.6369 0.5000; neighbours 1 B at 1.35 Å, 4 Li at 1.86–2.05 Å
Volume 116.2 Å³ per formula unit, formation energy -3119 kJ/mol

LiVBO4
Space group R-3 (No. 148), 126 atoms in the conventional cell
Cell: a = 12.341 Å, c = 9.001 Å
Li ×18 at 0.8105 0.8513 0.7288; neighbours 5 O at 1.94–2.11 Å
V ×18 at 0.7223 0.5891 0.4310; neighbours 5 O at 1.69–2.06 Å
B ×18 at 0.7821 0.8172 0.4190; neighbours 4 O at 1.44–1.58 Å
O ×18 at 0.7844 0.5669 0.2751; neighbours 2 V at 1.69–1.98 Å, 1 Li at 2.09 Å
O ×18 at 0.6657 0.6980 0.4051; neighbours 1 B at 1.46 Å, 1 V at 1.81 Å, 1 Li at 1.98 Å
O ×18 at 0.8287 0.8737 0.2764; neighbours 1 B at 1.44 Å, 1 V at 1.89 Å, 2 Li at 1.94–2.11 Å
O ×18 at 0.7655 0.8963 0.5269; neighbours 2 B at 1.46–1.58 Å, 1 V at 2.06 Å, 1 Li at 2.06 Å
Volume 65.9 Å³ per formula unit, formation energy -1701 kJ/mol

Li3V3B2O10
Space group P-1 (No. 2), 36 atoms in the conventional cell
Cell: a = 2.929 Å, b = 9.210 Å, c = 11.902 Å, α = 89.11 °, β = 89.81 °, γ = 88.57 °
Li ×1 at 0.0000 0.0000 0.0000; neighbours 6 O at 2.07–2.12 Å
Li ×1 at 0.5000 0.0000 0.5000; neighbours 6 O at 1.97–2.15 Å
Li ×2 at 0.9905 0.0093 0.2918; neighbours 6 O at 1.98–2.25 Å
Li ×1 at 0.0000 0.5000 0.5000; neighbours 6 O at 2.06 Å
Li ×1 at 0.5000 0.5000 0.0000; neighbours 6 O at 2.02–2.08 Å
V ×2 at 0.5373 0.2326 0.1107; neighbours 6 O at 1.71–2.11 Å
V ×2 at 0.5578 0.2544 0.6102; neighbours 6 O at 1.72–2.06 Å
V ×2 at 0.0071 0.5042 0.7832; neighbours 6 O at 1.89–2.08 Å
B ×2 at 0.5029 0.2316 0.8584; neighbours 3 O at 1.34–1.42 Å
B ×2 at 0.4938 0.2641 0.3679; neighbours 3 O at 1.32–1.47 Å
O ×2 at 0.9809 0.1171 0.1467; neighbours 2 V at 1.71–2.01 Å, 2 Li at 1.98–2.07 Å
O ×2 at 0.9975 0.1373 0.5740; neighbours 2 V at 1.72–2.04 Å, 3 Li at 2.07–2.15 Å
O ×2 at 0.4786 0.1216 0.3620; neighbours 1 B at 1.32 Å, 3 Li at 1.97–1.99 Å
O ×2 at 0.5032 0.1609 0.7604; neighbours 1 B at 1.34 Å, 1 V at 1.98 Å, 2 Li at 2.23–2.25 Å
O ×2 at 0.4879 0.1587 0.9600; neighbours 1 B at 1.37 Å, 1 V at 1.94 Å, 2 Li at 2.12 Å
O ×2 at 0.5116 0.3489 0.4615; neighbours 1 B at 1.37 Å, 1 V at 1.96 Å, 2 Li at 2.07 Å
O ×2 at 0.4971 0.3486 0.2619; neighbours 1 B at 1.47 Å, 3 V at 2.05–2.11 Å
O ×2 at 0.5088 0.3852 0.8571; neighbours 1 B at 1.42 Å, 2 V at 2.01–2.04 Å, 1 Li at 2.02 Å
O ×2 at 0.0029 0.3761 0.0789; neighbours 3 V at 1.95–2.06 Å, 2 Li at 2.06–2.08 Å
O ×2 at 0.0169 0.3905 0.6527; neighbours 3 V at 1.89–2.06 Å, 1 Li at 2.06 Å
Volume 160.5 Å³ per formula unit, formation energy -4429 kJ/mol

Crystal structures (±0.03 eV/atom)

Li3VB2O6
Space group P2_1/c (No. 14), 48 atoms in the conventional cell
Cell: a = 5.877 Å, b = 7.650 Å, c = 10.673 Å, β = 116.87 °
Li ×4; neighbours 5 O at 1.94–2.41 Å
Li ×4; neighbours 5 O at 1.91–2.40 Å
Li ×4; neighbours 5 O at 1.84–2.42 Å
V ×4; neighbours 7 O at 1.96–2.22 Å
B ×4; neighbours 3 O at 1.36–1.38 Å
B ×4; neighbours 3 O at 1.36 Å
O ×4; neighbours 1 B at 1.38 Å, 3 Li at 2.01–2.40 Å, 1 V at 2.05 Å
O ×4; neighbours 1 B at 1.36 Å, 2 Li at 1.84–2.04 Å, 1 V at 2.03 Å
O ×4; neighbours 1 B at 1.37 Å, 2 Li at 1.93–2.16 Å, 1 V at 1.96 Å
O ×4; neighbours 1 B at 1.36 Å, 3 Li at 1.94–2.42 Å, 1 V at 2.17 Å
O ×4; neighbours 1 B at 1.37 Å, 1 Li at 1.91 Å, 2 V at 2.11–2.22 Å
O ×4; neighbours 1 B at 1.36 Å, 4 Li at 1.95–2.41 Å, 1 V at 2.17 Å
Volume 107.0 Å³ per formula unit, formation energy -2.541 eV/atom

---

LiV5B2O10
Space group Pbam (No. 55), 36 atoms in the conventional cell
Cell: a = 9.332 Å, b = 12.333 Å, c = 2.958 Å
Li ×2; neighbours 6 O at 2.09–2.15 Å
V ×2; neighbours 6 O at 2.07–2.13 Å
V ×4; neighbours 6 O at 2.00–2.12 Å
V ×4; neighbours 6 O at 1.98–2.12 Å
B ×4; neighbours 3 O at 1.36–1.39 Å
O ×4; neighbours 4 V at 2.00–2.07 Å
O ×4; neighbours 3 V at 1.98–2.01 Å, 2 Li at 2.09 Å
O ×4; neighbours 1 B at 1.36 Å, 2 V at 2.07 Å, 1 Li at 2.15 Å
O ×4; neighbours 1 B at 1.38 Å, 3 V at 2.10–2.13 Å
O ×4; neighbours 1 B at 1.39 Å, 3 V at 2.12 Å
Volume 170.2 Å³ per formula unit, formation energy -2.530 eV/atom

---

Li19V8B16O48
Space group P1 (No. 1), 91 atoms in the conventional cell
Cell: a = 5.108 Å, b = 8.542 Å, c = 19.352 Å, α = 89.75 °, β = 87.79 °, γ = 89.46 °
Li: neighbours 4 to 5 O at 1.86–2.47 Å
V: neighbours 5 to 6 O at 1.71–2.22 Å
B: neighbours 3 O at 1.34–1.44 Å
O: neighbours 1 B at 1.34–1.44 Å, 0 to 1 V at 1.71–2.22 Å, 0 to 4 Li at 1.86–2.47 Å
Volume 843.8 Å³ per formula unit, formation energy -2.549 eV/atom

---

Li3VBO5
Space group Pna2_1 (No. 33), 40 atoms in the conventional cell
Cell: a = 4.824 Å, b = 16.024 Å, c = 4.625 Å
Li ×4; neighbours 4 O at 1.97–2.11 Å
Li ×4; neighbours 4 O at 1.88–2.04 Å
Li ×4; neighbours 4 O at 1.86–1.91 Å
V ×4; neighbours 4 O at 1.70–1.89 Å
B ×4; neighbours 4 O at 1.46–1.53 Å
O ×4; neighbours 2 B at 1.51–1.53 Å, 2 Li at 1.91–2.03 Å
O ×4; neighbours 1 V at 1.70 Å, 3 Li at 1.88–2.06 Å
O ×4; neighbours 1 V at 1.72 Å, 3 Li at 1.88–1.99 Å
O ×4; neighbours 1 B at 1.46 Å, 2 Li at 1.86 Å, 1 V at 1.87 Å
O ×4; neighbours 1 B at 1.50 Å, 1 V at 1.89 Å, 2 Li at 2.04–2.11 Å
Volume 89.4 Å³ per formula unit, formation energy -2.491 eV/atom

---

LiVB2O5
Space group P2_1/c (No. 14), 36 atoms in the conventional cell
Cell: a = 6.831 Å, b = 9.461 Å, c = 5.538 Å, β = 107.48 °
Li ×4; neighbours 5 O at 2.04–2.35 Å
V ×4; neighbours 6 O at 1.95–2.08 Å
B ×4; neighbours 3 O at 1.36–1.39 Å
B ×4; neighbours 3 O at 1.34–1.40 Å
O ×4; neighbours 1 B at 1.37 Å, 2 V at 1.95–2.06 Å
O ×4; neighbours 1 B at 1.36 Å, 1 V at 2.01 Å, 2 Li at 2.04–2.13 Å
O ×4; neighbours 2 B at 1.39–1.40 Å, 1 Li at 2.35 Å
O ×4; neighbours 1 B at 1.37 Å, 2 V at 1.97–2.08 Å, 1 Li at 2.28 Å
O ×4; neighbours 1 B at 1.34 Å, 1 V at 1.98 Å, 1 Li at 2.14 Å
Volume 85.3 Å³ per formula unit, formation energy -2.622 eV/atom

---

Li6VB3O9
Space group P2_1/c (No. 14), 76 atoms in the conventional cell
Cell: a = 6.905 Å, b = 15.966 Å, c = 6.425 Å, β = 104.52 °
Li ×4; neighbours 4 O at 1.80–1.87 Å
Li ×4; neighbours 4 O at 1.86–2.13 Å
Li ×4; neighbours 5 O at 1.90–2.33 Å
Li ×4; neighbours 5 O at 1.85–2.27 Å
Li ×4; neighbours 5 O at 1.91–2.35 Å
Li ×4; neighbours 4 O at 1.87–2.14 Å
V ×4; neighbours 7 O at 2.01–2.36 Å
B ×4; neighbours 3 O at 1.37 Å
B ×4; neighbours 3 O at 1.36–1.37 Å
B ×4; neighbours 3 O at 1.36–1.37 Å
O ×4; neighbours 1 B at 1.37 Å, 2 Li at 1.95 Å, 1 V at 2.01 Å
O ×4; neighbours 1 B at 1.37 Å, 3 Li at 1.86–2.33 Å, 1 V at 2.10 Å
O ×4; neighbours 1 B at 1.37 Å, 4 Li at 1.81–2.13 Å
O ×4; neighbours 1 B at 1.38 Å, 1 Li at 2.01 Å, 2 V at 2.14–2.36 Å
O ×4; neighbours 1 B at 1.37 Å, 3 Li at 1.85–2.35 Å, 1 V at 2.16 Å
O ×4; neighbours 1 B at 1.37 Å, 3 Li at 1.80–2.14 Å, 1 V at 2.17 Å
O ×4; neighbours 1 B at 1.37 Å, 3 Li at 1.91–2.26 Å, 1 V at 2.16 Å
O ×4; neighbours 1 B at 1.36 Å, 4 Li at 1.87–2.27 Å
O ×4; neighbours 1 B at 1.36 Å, 4 Li at 1.87–2.31 Å
Volume 171.4 Å³ per formula unit, formation energy -2.513 eV/atom